Mg6HfMo polymorphs (computed, machine-learned potential, ±7 meV/atom)

A) Amm2, 164.6 Å³ per formula unit, relative energy 0 meV/atom; a = 4.891 Å, b = 6.057 Å, c = 11.109 Å
   Hf (0.000, 0.500, 0.196): 2 Mo at 2.73 Å, 10 Mg at 2.96–3.37 Å
   Mg (0.500, 0.745, 0.074): 8 Mg at 2.94–3.20 Å, 2 Mo at 2.96–3.36 Å, 2 Hf at 3.16 Å
   Mg (0.500, 0.000, 0.326): 10 Mg at 3.00–3.20 Å, 2 Mo at 3.04 Å
   Mg (0.000, 0.258, 0.427): 8 Mg at 2.93–3.26 Å, 2 Hf at 2.96–3.37 Å, 2 Mo at 3.16 Å
   Mg (0.000, 0.000, 0.170): 10 Mg at 3.00–3.26 Å, 2 Hf at 3.04 Å
   Mo (0.500, 0.500, 0.305): 2 Hf at 2.73 Å, 10 Mg at 2.96–3.36 Å
B) Amm2, 163.3 Å³ per formula unit, relative energy 59 meV/atom; a = 5.018 Å, b = 5.815 Å, c = 11.191 Å
   Hf (0.500, 0.500, 0.174): 2 Mo at 2.91 Å, 10 Mg at 3.02–3.16 Å
   Mg (0.500, 0.250, 0.425): 8 Mg at 2.90–3.16 Å, 2 Mo at 3.14–3.17 Å, 2 Hf at 3.15 Å
   Mg (0.000, 0.758, 0.084): 8 Mg at 2.82–3.40 Å, 2 Mo at 3.04 Å, 2 Hf at 3.09 Å
   Mg (0.000, 0.000, 0.311): 10 Mg at 2.91–3.40 Å, 2 Mo at 2.95 Å
   Mg (0.000, 0.500, 0.325): 10 Mg at 2.91–3.23 Å, 2 Hf at 3.02 Å
   Mo (0.500, 0.000, 0.173): 2 Hf at 2.91 Å, 10 Mg at 2.95–3.17 Å

---

Mixtures of solids and their lowest-energy products at 0 K

Hf3N4 + P3N5: no products of lower energy found

Dy2Te3 + IrTe2: no products of lower energy found

IrTe2 + EuTe: no products of lower energy found

2 Na2O + Ti ⟶ 3 Na + NaTiO2
Formation energies (eV): Na2O -4.29; Ti 0.00; Na 0.00; NaTiO2 -10.82.
ΔE = 3×(0.00) + 1×(-10.82) − 2×(-4.29) − 1×(0.00) = -2.24 ± 0.14 eV

CaTe + Cs: no products of lower energy found

3 Eu2O3 + 5 As2O3 ⟶ 4 As + 6 EuAsO4
Formation energies (eV): Eu2O3 -17.28; As2O3 -6.90; As 0.00; EuAsO4 -15.29.
ΔE = 4×(0.00) + 6×(-15.29) − 3×(-17.28) − 5×(-6.90) = -5.40 ± 0.8 eV

Gd2O3 + Sm2O3: no products of lower energy found

Er2Te3 + Cs2Te: no products of lower energy found

3 TlCl + Ho ⟶ 3 Tl + HoCl3
Formation energies (eV): TlCl -2.10; Ho 0.00; Tl 0.00; HoCl3 -10.03.
ΔE = 3×(0.00) + 1×(-10.03) − 3×(-2.10) − 1×(0.00) = -3.73 ± 0.14 eV

ScCl3 + MnCl2: no products of lower energy found

---

2 Hf3N4 + 5 Er → 5 ErN + 3 Hf2N   -154 ± 40 kcal/mol
SmN + Ta: no products of lower energy found
OsCl4 + 2 Co → Os + 2 CoCl2   -93 ± 3 kcal/mol
3 ReCl4 + 4 Pr → 3 Re + 4 PrCl3   -751 ± 9 kcal/mol
3 RhI3 + 4 Ti → 3 TiI3 + TiRh3   -224 ± 7 kcal/mol
TcCl4 + Th → Tc + ThCl4   -194 ± 3 kcal/mol
UTe3 + CuTe: no products of lower energy found
6 HI + 2 Lu → 3 H2 + 2 LuI3   -267 ± 17 kcal/mol
FeCl2 + LuCl3: no products of lower energy found
WO3 + Pt: no products of lower energy found

---

Median bond lengths in relaxed crystals

bond,neighbours,"average length, median (Å)","average length, middle 80% (Å)",crystals,example
Hf–N,3,2.23,2.11–2.29,4,Hf4N3
Hf–N,4,2.07,2.05–2.26,9,Hf4N3
Hf–N,5,2.10,2.07–2.22,7,LiHf2N3
Hf–N,6,2.22,2.19–2.26,28,HfV2N3

---

bond,neighbours,"average length, median (Å)","average length, middle 80% (Å)",crystals,example
Hf(IV)–N,4,2.07,2.05–2.08,8,Sr7HfN6
Hf(IV)–N,5,2.09,2.07–2.10,4,LiHf2N3
Hf(IV)–N,6,2.21,2.19–2.26,7,Li2HfN2

---

Hf–N compounds (±5 kJ/mol per atom of the compound)

| compound | N per Hf | formation energy per Hf (kJ/mol) | formation energy per N (kJ/mol) |
| --- | --- | --- | --- |
| Hf2N | 0.50 | -190 | -380 |
| Hf3N2 | 0.67 | -253 | -379 |
| HfN | 1.00 | -357 | -357 |
| Hf3N4 | 1.33 | -397 | -298 |

6 Hf2N + N2 -> 4 Hf3N2: -752 ± 160 kJ/mol, or -376 per N
2 Hf3N2 + N2 -> 6 HfN: -624 ± 100 kJ/mol, or -312 per N

---

HfN polymorphs (±0.3 kcal/mol)

1) Fm-3m, 23.0 Å³ per formula unit, energy above the lowest 0.0 kcal/mol; a = 4.516 Å
   Hf (0.000, 0.000, 0.000): 6 N at 2.26 Å
   N (0.000, 0.500, 0.000): 6 Hf at 2.26 Å
2) Pm-3m, 21.9 Å³ per formula unit, energy above the lowest 46.5 kcal/mol; a = 2.797 Å
   Hf (0.000, 0.000, 0.000): 8 N at 2.42 Å
   N (0.500, 0.500, 0.500): 8 Hf at 2.42 Å
3) P6_3/mmc, 23.1 Å³ per formula unit, energy above the lowest 1.3 kcal/mol; a = 3.135 Å, c = 5.429 Å
   Hf (0.667, 0.333, 0.750): 6 N at 2.26 Å
   N (0.000, 0.000, 0.000): 6 Hf at 2.26 Å
4) F-43m, 29.2 Å³ per formula unit, energy above the lowest 16.0 kcal/mol; a = 4.891 Å
   Hf (0.000, 0.500, 0.500): 4 N at 2.12 Å
   N (0.250, 0.250, 0.750): 4 Hf at 2.12 Å

---

Mixtures of solids and their lowest-energy products at 0 K

Hf3N4 + PrN: no products of lower energy found
BaF2 + Mo: no products of lower energy found
2 Yb2Se3 + Ag → Yb3Se4 + AgYbSe2   -2 ± 10 kcal/mol
PaBr5 + WBr6: no products of lower energy found
SbCl3 + NaCl: no products of lower energy found
3 AsF5 + 5 Cr → 3 As + 5 CrF3   -457 ± 10 kcal/mol
ZrO2 + Mn: no products of lower energy found
5 Ce2Te3 + 8 PuTe2 → Ce10Te19 + 4 Pu2Te3   -9 ± 30 kcal/mol

---

Solid-state reactions, energies at 0 K

Hf3N4 + Zn3N2 -> 3 ZnHfN2   -0.89 ± 0.4 eV
LiCl + GdCl3 -> LiGdCl4   0.06 ± 0.04 eV
P2O5 + 3 MgO -> Mg3P2O8   -4.52 ± 0.2 eV

---

Mixtures of solids and their lowest-energy products at 0 K

Hf3N4 + Sr -> 2 HfN + SrHfN2   -27 ± 15 kcal/mol
TiBr4 + 4 Li -> Ti + 4 LiBr   -185 ± 4 kcal/mol
2 CeTe2 + 5 Cs2Te -> Ce2Te3 + 2 Cs5Te3   -10 ± 15 kcal/mol
EuF3 + LiF: no products of lower energy found
2 BeI2 + 3 Mn -> Be2Mn + 2 MnI2   -40 ± 4 kcal/mol
Pr2Se3 + ZnSe: no products of lower energy found
GeBr4 + Th -> Ge + ThBr4   -144 ± 3 kcal/mol
Au2O3 + HgO: no products of lower energy found